Crystal structure (calculated, ±0.7 kcal/mol per atom)

### Na14Zn2Si9Ge6S3O48
Space group P1 (No. 1), 246 atoms in the conventional cell
Cell: a = 8.807 Å, b = 14.862 Å, c = 21.484 Å, α = 90.47 °, β = 91.48 °, γ = 90.22 °
Na: neighbours 5 to 9 O at 2.19–3.04 Å
Zn: neighbours 4 to 6 O at 1.90–2.29 Å
Si: neighbours 4 O at 1.56–1.70 Å
Ge: neighbours 4 to 6 O at 1.72–2.17 Å
S: neighbours 4 O at 1.44–1.54 Å
O: neighbours 0 to 1 Si at 1.56–1.70 Å, 0 to 1 Ge at 1.72–2.17 Å, 0 to 4 Na at 2.19–3.04 Å, 0 to 1 S at 1.44–1.54 Å, 0 to 1 Zn at 1.90–2.29 Å
Volume 936.9 Å³ per formula unit, formation energy −4414 kcal/mol